Relaxed crystal structures (calculated, machine-learned potential, ±0.7 kcal/mol per atom)

### LaWClO4
Space group Pnma (No. 62), 28 atoms in the conventional cell
Cell: a = 19.077 Å, b = 5.747 Å, c = 3.999 Å
La ×4 at 0.3990 0.7500 0.2524; neighbours 7 O at 2.42–3.22 Å, 4 Cl at 3.00–3.29 Å
W ×4 at 0.8190 0.2500 0.6804; neighbours 5 O at 1.77–2.23 Å
Cl ×4 at 0.0166 0.7500 0.7482; neighbours 4 La at 3.00–3.29 Å
O ×8 at 0.1332 0.0182 0.2485; neighbours 1 W at 1.81 Å, 2 La at 2.47–2.49 Å
O ×4 at 0.2278 0.2500 0.7425; neighbours 1 W at 1.77 Å, 1 La at 2.42 Å
O ×4 at 0.3230 0.2500 0.2622; neighbours 2 W at 1.77–2.23 Å, 2 La at 3.22 Å
Volume 109.6 Å³ per formula unit, formation energy -457 kcal/mol

### La3WCl3O6
Space group P6_3/m (No. 176), 26 atoms in the conventional cell
Cell: a = 9.368 Å, c = 5.405 Å
La ×6 at 0.6870 0.5958 0.2500; neighbours 6 O at 2.43–2.65 Å, 4 Cl at 2.95–3.05 Å
W ×2 at 0.6667 0.3333 0.7500; neighbours 6 O at 1.93 Å
Cl ×6 at 0.7602 0.9517 0.2500; neighbours 4 La at 2.95–3.05 Å
O ×12 at 0.8369 0.4747 0.9783; neighbours 1 W at 1.93 Å, 3 La at 2.43–2.65 Å
Volume 205.4 Å³ per formula unit, formation energy -964 kcal/mol
Same arrangement of atoms: Nd3TaCl3O6, Pr3WCl3O6, La3ReCl3O6, Gd3WCl3O6

### Pb3La5Cl
Space group P6_3/mcm (No. 193), 18 atoms in the conventional cell
Cell: a = 9.616 Å, c = 6.839 Å
La ×6 at 0.0000 0.7396 0.7500; neighbours 2 Cl at 3.03 Å, 5 Pb at 3.29–3.63 Å, 4 La at 3.99 Å
La ×4 at 0.6667 0.3333 0.5000; neighbours 8 La at 3.42–3.99 Å, 6 Pb at 3.44 Å
Pb ×6 at 0.0000 0.3871 0.7500; neighbours 9 La at 3.29–3.63 Å
Cl ×2 at 0.0000 0.0000 0.5000; neighbours 6 La at 3.03 Å
Volume 273.8 Å³ per formula unit, formation energy -237 kcal/mol
Same arrangement of atoms: Sm5Sb3H, Pb3La5Se, Pr5Bi3Br, Zr5Sb3Se

### Rb3LaCl6
Space group Fm-3m (No. 225), 40 atoms in the conventional cell
Cell: a = 11.567 Å
Rb ×8 at 0.2500 0.2500 0.7500; neighbours 12 Cl at 4.09 Å
Rb ×4 at 0.0000 0.0000 0.5000; neighbours 6 Cl at 3.04 Å
La ×4 at 0.5000 0.0000 0.5000; neighbours 6 Cl at 2.75 Å
Cl ×24 at 0.7376 0.0000 0.5000; neighbours 1 La at 2.75 Å, 5 Rb at 3.04–4.09 Å
Volume 386.9 Å³ per formula unit, formation energy -545 kcal/mol
Same arrangement of atoms: Rb3CeCl6, K3BiCl6, K3TaI6, K3AuCl6

### La3Se4Cl
Space group Pna2_1 (No. 33), 32 atoms in the conventional cell
Cell: a = 12.678 Å, b = 7.933 Å, c = 8.515 Å
La ×4 at 0.5102 0.4183 0.2513; neighbours 2 Cl at 2.83–2.99 Å, 6 Se at 2.86–3.84 Å
La ×4 at 0.8182 0.4732 1.0000; neighbours 7 Se at 3.02–3.19 Å, 1 Cl at 3.09 Å
La ×4 at 0.3256 0.0143 0.4989; neighbours 7 Se at 2.98–3.26 Å, 1 Cl at 3.06 Å
Se ×4 at 0.7807 0.2007 0.2524; neighbours 6 La at 3.05–3.84 Å
Se ×4 at 0.5013 0.0348 0.2543; neighbours 5 La at 3.04–3.18 Å
Se ×4 at 0.6873 0.6747 0.2484; neighbours 5 La at 3.03–3.26 Å
Se ×4 at 0.9021 0.8368 0.4516; neighbours 4 La at 2.86–3.02 Å
Cl ×4 at 0.3955 0.6600 0.0432; neighbours 4 La at 2.83–3.09 Å
Volume 214.1 Å³ per formula unit, formation energy -438 kcal/mol

### La3SiCl3
Space group I4_132 (No. 214), 56 atoms in the conventional cell
Cell: a = 11.840 Å
La ×24 at 0.6250 0.6200 0.8700; neighbours 2 Si at 2.90 Å, 4 Cl at 2.99–3.02 Å
Si ×8 at 0.1250 0.1250 0.1250; neighbours 6 La at 2.90 Å
Cl ×24 at 0.6250 0.1224 0.1276; neighbours 4 La at 2.99–3.02 Å
Volume 207.5 Å³ per formula unit, formation energy -303 kcal/mol
Same arrangement of atoms: Tb3SiBr3, Y3BCl3, La3SbI3, Ce3PBr3